## Dy polymorphs (computed, ±0.6 kJ/mol)

1) Im-3m, 30.8 Å³ per formula unit, energy above the lowest 8.4 kJ/mol; a = 3.950 Å
   Dy (0.000, 0.000, 0.000): 14 Dy at 3.42–3.95 Å
2) P6_3/mmc, 30.6 Å³ per formula unit, energy above the lowest 0.0 kJ/mol; a = 3.542 Å, c = 5.639 Å
   Dy (0.333, 0.667, 0.250): 12 Dy at 3.48–3.54 Å
3) R-3m, 30.4 Å³ per formula unit, energy above the lowest 0.5 kJ/mol; a = 3.522 Å, c = 25.485 Å
   Dy (0.667, 0.333, 0.333): 12 Dy at 3.49–3.52 Å
   Dy (0.000, 0.000, 0.222): 12 Dy at 3.48–3.52 Å
4) P6_3/mmc, 30.3 Å³ per formula unit, energy above the lowest 0.7 kJ/mol; a = 3.512 Å, c = 11.354 Å
   Dy (0.000, 0.000, 0.000): 12 Dy at 3.49–3.51 Å
   Dy (0.333, 0.667, 0.250): 12 Dy at 3.49–3.51 Å

---

## Isostructural Dy5G3, G = Si, Ge, Sn and Pb, P6_3/mcm (No. 193) (±0.05 eV per atom)

compound,a (Å),c (Å),G–Dy distance (Å),formation energy from the elements (eV per formula unit)
Dy5Si3,8.384,6.279,2.88,-6.01
Dy5Ge3,8.433,6.318,2.90,-7.16
Dy5Sn3,8.887,6.451,3.06,-6.84
Dy5Pb3,8.941,6.492,3.07,-5.86

---

## Relaxed crystal structures (±1.5 kcal/mol per atom)

TlDyP2Se6
Space group P2_1 (No. 4), 20 atoms in the conventional cell
Cell: a = 6.711 Å, b = 7.502 Å, c = 10.113 Å, β = 91.27 °
Dy ×2 at 0.7150 0.5002 0.5021; neighbours 8 Se at 2.95–3.07 Å
Tl ×2 at 0.1848 0.2198 0.9939; neighbours 9 Se at 3.21–3.76 Å
P ×2 at 0.8148 0.0084 0.6778; neighbours 3 Se at 2.16–2.21 Å, 1 P at 2.23 Å
P ×2 at 0.6897 0.2282 0.7984; neighbours 3 Se at 2.13–2.22 Å, 1 P at 2.23 Å
Se ×2 at 0.9044 0.4137 0.2396; neighbours 1 P at 2.16 Å, 1 Dy at 3.04 Å, 2 Tl at 3.34–3.47 Å
Se ×2 at 0.9045 0.4397 0.7694; neighbours 1 P at 2.17 Å, 1 Dy at 3.00 Å, 2 Tl at 3.25–3.35 Å
Se ×2 at 0.8686 0.1329 0.4835; neighbours 1 P at 2.21 Å, 2 Dy at 2.95–2.97 Å
Se ×2 at 0.6530 0.1334 0.9950; neighbours 1 P at 2.13 Å, 3 Tl at 3.21–3.63 Å
Se ×2 at 0.5757 0.8071 0.6727; neighbours 1 P at 2.20 Å, 2 Dy at 2.98–3.04 Å, 1 Tl at 3.76 Å
Se ×2 at 0.4279 0.3097 0.6744; neighbours 1 P at 2.22 Å, 2 Dy at 2.99–3.07 Å, 1 Tl at 3.71 Å
Volume 254.5 Å³ per formula unit, formation energy -171 kcal/mol

---

DyZn3P3
Space group P6_3/mmc (No. 194), 14 atoms in the conventional cell
Cell: a = 3.981 Å, c = 19.737 Å
Dy ×2 at 0.0000 0.0000 0.5000; neighbours 6 P at 2.82 Å, 6 Zn at 3.42 Å, 6 Dy at 3.98 Å
Zn ×2 at 0.6667 0.3333 0.2500; neighbours 3 P at 2.30 Å
Zn ×4 at 0.6667 0.3333 0.6285; neighbours 4 P at 2.40–2.47 Å, 3 Dy at 3.42 Å
P ×4 at 0.6667 0.3333 0.0830; neighbours 3 Zn at 2.47 Å, 3 Dy at 2.82 Å
P ×2 at 0.6667 0.3333 0.7500; neighbours 5 Zn at 2.30–2.40 Å
Volume 135.5 Å³ per formula unit, formation energy -117 kcal/mol

---

DyPa
Space group P-6m2 (No. 187), 2 atoms in the conventional cell
Cell: a = 3.309 Å, c = 5.719 Å
Dy ×1 at 0.6667 0.3333 0.0000; neighbours 6 Dy at 3.31 Å, 12 Pa at 3.44–4.77 Å
Pa ×1 at 0.3333 0.6667 0.5000; neighbours 6 Pa at 3.31 Å, 12 Dy at 3.44–4.77 Å
Volume 54.2 Å³ per formula unit, formation energy 5 kcal/mol

---

## Isostructural DyE3, E = Al, Ga, In and Tl, Pm-3m (No. 221) (±0.05 eV per atom)

compound  a (Å)  shortest distance from E (Å)  energy of formation (eV per formula unit)
DyAl3     4.223  2.99                          -1.94
DyGa3     4.211  2.98                          -2.48
DyIn3     4.552  3.22                          -2.18
DyTl3     4.640  3.28                          -1.62

---

## Relaxed crystal structures (±5 kJ/mol per atom)

KDyTiO4
Space group Pbcm (No. 57), 28 atoms in the conventional cell
Cell: a = 12.765 Å, b = 5.456 Å, c = 5.356 Å
K ×4; neighbours 9 O at 2.68–3.28 Å
Dy ×4; neighbours 8 O at 2.16–2.74 Å
Ti ×4; neighbours 6 O at 1.74–2.38 Å
O ×4; neighbours 1 Ti at 1.74 Å, 5 K at 2.68–2.81 Å
O ×4; neighbours 2 Ti at 1.97 Å, 2 Dy at 2.37 Å, 2 K at 3.28 Å
O ×4; neighbours 2 Ti at 1.95 Å, 2 Dy at 2.42 Å, 2 K at 2.89 Å
O ×4; neighbours 4 Dy at 2.16–2.74 Å, 1 Ti at 2.38 Å
Volume 93.3 Å³ per formula unit, formation energy -2223 kJ/mol

La3Dy
Space group I4/mmm (No. 139), 8 atoms in the conventional cell
Cell: a = 5.209 Å, c = 10.425 Å
La ×4; neighbours 8 La at 3.68 Å, 4 Dy at 3.68 Å
La ×2; neighbours 4 Dy at 3.68 Å, 8 La at 3.68 Å
Dy ×2; neighbours 12 La at 3.68 Å
Volume 141.4 Å³ per formula unit, formation energy 13 kJ/mol

NaLaDyMnO6
Space group F-43m (No. 216), 40 atoms in the conventional cell
Cell: a = 7.915 Å
Na ×4; neighbours 12 O at 2.80 Å
La ×4; neighbours 12 O at 2.80 Å
Dy ×4; neighbours 6 O at 2.09 Å
Mn ×4; neighbours 6 O at 1.87 Å
O ×24; neighbours 1 Mn at 1.87 Å, 1 Dy at 2.09 Å, 2 Na at 2.80 Å, 2 La at 2.80 Å
Volume 124.0 Å³ per formula unit, formation energy -2552 kJ/mol

LaDyO3
Space group Pnma (No. 62), 20 atoms in the conventional cell
Cell: a = 6.090 Å, b = 8.509 Å, c = 5.872 Å
La ×4; neighbours 8 O at 2.37–3.11 Å
Dy ×4; neighbours 6 O at 2.24–2.29 Å
O ×4; neighbours 2 Dy at 2.29 Å, 2 La at 2.37–2.51 Å
O ×8; neighbours 2 Dy at 2.24–2.25 Å, 3 La at 2.38–3.11 Å
Volume 76.1 Å³ per formula unit, formation energy -1830 kJ/mol

LaDyRu2
Space group Fm-3m (No. 225), 16 atoms in the conventional cell
Cell: a = 6.902 Å
La ×4; neighbours 8 Ru at 2.99 Å, 6 Dy at 3.45 Å, 12 La at 4.88 Å
Dy ×4; neighbours 8 Ru at 2.99 Å, 6 La at 3.45 Å
Ru ×8; neighbours 4 Dy at 2.99 Å, 4 La at 2.99 Å, 6 Ru at 3.45 Å
Volume 82.2 Å³ per formula unit, formation energy -45 kJ/mol

La4Dy11S22
Space group C2/m (No. 12), 74 atoms in the conventional cell
Cell: a = 39.121 Å, b = 3.985 Å, c = 11.361 Å, β = 91.99 °
La ×4; neighbours 8 S at 2.94–3.06 Å
La ×4; neighbours 8 S at 2.94–3.31 Å
Dy ×4; neighbours 7 S at 2.70–2.88 Å
Dy ×4; neighbours 6 S at 2.65–2.79 Å
Dy ×4; neighbours 6 S at 2.65–2.80 Å
Dy ×4; neighbours 6 S at 2.65–2.77 Å
Dy ×4; neighbours 6 S at 2.66–2.78 Å
Dy ×2; neighbours 6 S at 2.73 Å
S ×4; neighbours 2 Dy at 2.79 Å, 3 La at 2.94–2.99 Å
S ×4; neighbours 3 Dy at 2.77–2.88 Å, 2 La at 3.00 Å
S ×4; neighbours 4 Dy at 2.68–2.76 Å
S ×4; neighbours 3 Dy at 2.65 Å, 1 La at 3.31 Å
S ×4; neighbours 3 Dy at 2.74–2.80 Å, 2 La at 3.01 Å
S ×4; neighbours 3 Dy at 2.72–2.78 Å, 2 La at 3.06 Å
S ×4; neighbours 3 Dy at 2.73 Å, 2 La at 3.04 Å
S ×4; neighbours 2 Dy at 2.88 Å, 3 La at 2.94–2.99 Å
S ×4; neighbours 3 Dy at 2.65–2.74 Å, 1 La at 2.94 Å
S ×4; neighbours 4 Dy at 2.71–2.74 Å
S ×4; neighbours 4 Dy at 2.65–2.83 Å
Volume 885.1 Å³ per formula unit, formation energy -8725 kJ/mol

LaDyTl2
Space group Fm-3m (No. 225), 16 atoms in the conventional cell
Cell: a = 7.678 Å
La ×4; neighbours 8 Tl at 3.32 Å, 6 Dy at 3.84 Å
Dy ×4; neighbours 8 Tl at 3.32 Å, 6 La at 3.84 Å
Tl ×8; neighbours 4 La at 3.32 Å, 4 Dy at 3.32 Å
Volume 113.1 Å³ per formula unit, formation energy -207 kJ/mol

LiDy3
Space group P6_3/mmc (No. 194), 8 atoms in the conventional cell
Cell: a = 6.871 Å, c = 5.528 Å
Li ×2; neighbours 12 Dy at 3.39–3.44 Å
Dy ×6; neighbours 4 Li at 3.39–3.44 Å, 8 Dy at 3.41–3.46 Å
Volume 113.0 Å³ per formula unit, formation energy 70 kJ/mol

---

## Relaxed crystal structures (±1.2 kcal/mol per atom)

### DyHoTl2
Space group Fm-3m (No. 225), 16 atoms in the conventional cell
Cell: a = 7.480 Å
Dy ×4; neighbours 8 Tl at 3.24 Å, 6 Ho at 3.74 Å
Ho ×4; neighbours 8 Tl at 3.24 Å, 6 Dy at 3.74 Å
Tl ×8; neighbours 4 Ho at 3.24 Å, 4 Dy at 3.24 Å
Volume 104.6 Å³ per formula unit, formation energy -48 kcal/mol

### DyHoZn2
Space group Fm-3m (No. 225), 16 atoms in the conventional cell
Cell: a = 7.055 Å
Dy ×4; neighbours 8 Zn at 3.05 Å, 6 Ho at 3.53 Å
Ho ×4; neighbours 8 Zn at 3.05 Å, 6 Dy at 3.53 Å
Zn ×8; neighbours 4 Dy at 3.05 Å, 4 Ho at 3.05 Å
Volume 87.8 Å³ per formula unit, formation energy -35 kcal/mol

### DyI6
Space group P1 (No. 1), 7 atoms in the conventional cell
Cell: a = 4.138 Å, b = 6.429 Å, c = 27.577 Å, α = 85.14 °, β = 86.50 °, γ = 71.23 °
Dy ×1; neighbours 8 I at 3.02–3.93 Å
I ×1; neighbours 1 I at 2.68 Å
I ×1; neighbours 1 Dy at 3.09 Å, 2 I at 3.28–3.30 Å
I ×1; neighbours 1 I at 2.68 Å
I ×1; neighbours 2 Dy at 3.08–3.09 Å
I ×1; neighbours 3 Dy at 3.02–3.93 Å
I ×1; neighbours 2 Dy at 3.10–3.38 Å, 2 I at 3.28–3.30 Å
Volume 691.8 Å³ per formula unit, formation energy -118 kcal/mol

### DyIO9
Space group P2_1/c (No. 14), 44 atoms in the conventional cell
Cell: a = 6.390 Å, b = 10.373 Å, c = 10.783 Å, β = 112.53 °
Dy ×4; neighbours 10 O at 2.25–2.75 Å
I ×4; neighbours 4 O at 1.80–2.21 Å
O ×4; neighbours 1 I at 1.99 Å, 2 Dy at 2.25–2.27 Å
O ×4; neighbours 1 I at 1.86 Å, 1 Dy at 2.26 Å
O ×4; neighbours 1 O at 1.21 Å
O ×4; neighbours 1 I at 1.80 Å, 1 Dy at 2.44 Å
O ×4; neighbours 1 O at 1.34 Å, 2 Dy at 2.46–2.52 Å
O ×4; neighbours 1 O at 1.28 Å, 1 Dy at 2.75 Å
O ×4; neighbours 1 O at 1.21 Å
O ×4; neighbours 1 O at 1.34 Å, 2 Dy at 2.36–2.63 Å
O ×4; neighbours 1 O at 1.28 Å, 1 I at 2.21 Å, 1 Dy at 2.74 Å
Volume 165.1 Å³ per formula unit, formation energy -196 kcal/mol

### DyI3O9
Space group P2_1/c (No. 14), 52 atoms in the conventional cell
Cell: a = 8.684 Å, b = 5.913 Å, c = 16.377 Å, β = 114.73 °
Dy ×4; neighbours 9 O at 2.30–3.07 Å
I ×4; neighbours 3 O at 1.80 Å
I ×4; neighbours 3 O at 1.81 Å
I ×4; neighbours 4 O at 1.82–2.37 Å
O ×4; neighbours 1 I at 1.82 Å, 1 Dy at 2.38 Å
O ×4; neighbours 1 I at 1.83 Å, 2 Dy at 2.30–2.64 Å
O ×4; neighbours 1 I at 1.82 Å, 1 Dy at 2.34 Å
O ×4; neighbours 1 I at 1.81 Å, 1 Dy at 2.39 Å
O ×4; neighbours 2 I at 1.83–2.37 Å
O ×4; neighbours 1 I at 1.82 Å, 1 Dy at 2.38 Å
O ×4; neighbours 1 I at 1.82 Å, 1 Dy at 2.36 Å
O ×4; neighbours 1 I at 1.81 Å
O ×4; neighbours 1 I at 1.80 Å, 2 Dy at 2.34–3.07 Å
Volume 190.9 Å³ per formula unit, formation energy -333 kcal/mol

### RbDyI3
Space group Pnma (No. 62), 20 atoms in the conventional cell
Cell: a = 8.835 Å, b = 11.982 Å, c = 8.173 Å
Rb ×4; neighbours 8 I at 3.60–4.15 Å
Dy ×4; neighbours 6 I at 3.15–3.17 Å
I ×8; neighbours 2 Dy at 3.17 Å, 3 Rb at 3.63–4.15 Å
I ×4; neighbours 2 Dy at 3.15 Å, 2 Rb at 3.60 Å
Volume 216.3 Å³ per formula unit, formation energy -183 kcal/mol

### DySI
Space group Pmmn (No. 59), 6 atoms in the conventional cell
Cell: a = 4.185 Å, b = 5.311 Å, c = 9.197 Å
Dy ×2; neighbours 4 S at 2.71–2.74 Å, 2 I at 3.02 Å
S ×2; neighbours 4 Dy at 2.71–2.74 Å
I ×2; neighbours 2 Dy at 3.02 Å
Volume 102.2 Å³ per formula unit, formation energy -142 kcal/mol

### DySeI
Space group C2/m (No. 12), 12 atoms in the conventional cell
Cell: a = 7.366 Å, b = 4.249 Å, c = 13.243 Å, β = 100.86 °
Dy ×4; neighbours 3 Se at 2.74–2.76 Å, 3 I at 3.17 Å
Se ×4; neighbours 3 Dy at 2.74–2.76 Å
I ×4; neighbours 3 Dy at 3.17 Å
Volume 101.8 Å³ per formula unit, formation energy -129 kcal/mol